# Lowest-energy products of mixtures of solids, 0 K (calculated)

3 Sb2O5 + 10 Sm → 6 Sb + 5 Sm2O3   -6035 ± 60 kJ/mol
AsCl5 + AlCl3: no products of lower energy found
BBr3 + 3 Ag → B + 3 AgBr   -48 ± 13 kJ/mol
PbO + ThO2: no products of lower energy found


Ac2S3 + CuS: no products of lower energy found
SnI4 + 4 Li -> Sn + 4 LiI   -211 ± 4 kcal/mol
13 Np2O5 + 18 WO2 -> 26 NpO2 + W18O49   -673 ± 15 kcal/mol
Dy2S3 + FeS: no products of lower energy found


2 ZrS2 + 6 Cs -> 3 Cs2S + Zr2S
Formation energies (eV): ZrS2 -5.228; Cs 0.000; Cs2S -3.743; Zr2S -3.817.
ΔE = 3×(-3.743) + 1×(-3.817) − 2×(-5.228) − 6×(0.000) ≈ -4.59 ± 0.4 eV

Sm2S3 + HgS: no products of lower energy found

3 MoTe2 + 4 Ce -> 3 Mo + 2 Ce2Te3
Formation energies (eV): MoTe2 -1.023; Ce 0.000; Mo 0.000; Ce2Te3 -8.829.
ΔE = 3×(0.000) + 2×(-8.829) − 3×(-1.023) − 4×(0.000) ≈ -14.59 ± 0.5 eV

4 PuSe2 + Os -> OsSe2 + 2 Pu2Se3
Formation energies (eV): PuSe2 -5.062; Os 0.000; OsSe2 -0.898; Pu2Se3 -9.859.
ΔE = 1×(-0.898) + 2×(-9.859) − 4×(-5.062) − 1×(0.000) ≈ -0.37 ± 0.5 eV

HfO2 + P2O5 -> HfP2O7
Formation energies (eV): HfO2 -11.631; P2O5 -15.773; HfP2O7 -29.925.
ΔE = 1×(-29.925) − 1×(-11.631) − 1×(-15.773) ≈ -2.52 ± 0.17 eV

Ta2O5 + 2 Ho2O3 -> Ho3TaO7 + HoTaO4
Formation energies (eV): Ta2O5 -21.479; Ho2O3 -19.568; Ho3TaO7 -41.169; HoTaO4 -21.485.
ΔE = 1×(-41.169) + 1×(-21.485) − 1×(-21.479) − 2×(-19.568) ≈ -2.04 ± 0.3 eV


GaCl3 + SnCl2: no products of lower energy found

PdO + MnO2: no products of lower energy found

EuCl2 + TaCl5: no products of lower energy found

EuI2 + ScI3: no products of lower energy found

Hf3N4 + CrN: no products of lower energy found

3 Li2O + 2 Ho -> 6 Li + Ho2O3
Formation energies (eV): Li2O -6.23; Ho 0.00; Li 0.00; Ho2O3 -19.57.
ΔE = 6×(0.00) + 1×(-19.57) − 3×(-6.23) − 2×(0.00) = -0.88 ± 0.2 eV

MoTe2 + UTe3: no products of lower energy found

IrCl3 + LuCl3: no products of lower energy found

TaI5 + PtI4: no products of lower energy found

WF6 + 2 Sm -> W + 2 SmF3
Formation energies (eV): WF6 -18.598; Sm 0.000; W 0.000; SmF3 -17.545.
ΔE = 1×(0.000) + 2×(-17.545) − 1×(-18.598) − 2×(0.000) ≈ -16.49 ± 0.18 eV


MoO2 + Ir: no products of lower energy found

2 Nd2Se3 + 3 Zr ⟶ 4 NdSe + Zr2Se + ZrSe
Formation energies (kJ/mol): Nd2Se3 -1063.9; Zr 0.0; NdSe -417.1; Zr2Se -318.5; ZrSe -308.2.
ΔE = 4×(-417.1) + 1×(-318.5) + 1×(-308.2) − 2×(-1063.9) − 3×(0.0) ≈ -167 ± 50 kJ/mol

Sm2Te3 + Tb ⟶ 2 SmTe + TbTe
Formation energies (kJ/mol): Sm2Te3 -811; Tb 0; SmTe -365; TbTe -301.
ΔE = 2×(-365) + 1×(-301) − 1×(-811) − 1×(0) = -220 ± 20 kJ/mol

10 Rh2O3 + 20 SrO ⟶ Rh + 3 Sr4RhO6 + 8 SrRh2O4
Formation energies (kJ/mol): Rh2O3 -413.4; SrO -593.2; Rh 0.0; Sr4RhO6 -2703.0; SrRh2O4 -1080.2.
ΔE = 1×(0.0) + 3×(-2703.0) + 8×(-1080.2) − 10×(-413.4) − 20×(-593.2) ≈ -753 ± 80 kJ/mol

14 TlBr3 + 21 Pd ⟶ 11 PdBr2 + 2 Pd3Tl + 4 Tl3PdBr5
Formation energies (kJ/mol): TlBr3 -202.0055; Pd 0.0000; PdBr2 -112.1324; Pd3Tl -126.9863; Tl3PdBr5 -622.2899.
ΔE = 11×(-112.1324) + 2×(-126.9863) + 4×(-622.2899) − 14×(-202.0055) − 21×(0.0000) ≈ -1149 ± 80 kJ/mol

2 CrCl3 + 3 Sr ⟶ 2 Cr + 3 SrCl2
Formation energies (kJ/mol): CrCl3 -553.3; Sr 0.0; Cr 0.0; SrCl2 -837.4.
ΔE = 2×(0.0) + 3×(-837.4) − 2×(-553.3) − 3×(0.0) ≈ -1406 ± 20 kJ/mol


ThBr4 + 2 Eu → Th + 2 EuBr2
Formation energies (kcal/mol): ThBr4 -226; Eu 0; Th 0; EuBr2 -167.
ΔE = 1×(0) + 2×(-167) − 1×(-226) − 2×(0) = -108 ± 3 kcal/mol

3 TlF + Pu → 3 Tl + PuF3
Formation energies (kcal/mol): TlF -77.89; Pu 0.00; Tl 0.00; PuF3 -379.20.
ΔE = 3×(0.00) + 1×(-379.20) − 3×(-77.89) − 1×(0.00) ≈ -146 ± 3 kcal/mol